## Mixtures of solids and their lowest-energy products at 0 K (computed)

AuCl3 + SnCl4: no products of lower energy found
EuTe + Cs2Te: no products of lower energy found
AgF + 3 IrF4 -> 2 IrF3 + AgIrF7   −4 ± 3 kcal/mol
TaI5 + ErI3: no products of lower energy found
CrI3 + InI3: no products of lower energy found
BeTe + OsTe2: no products of lower energy found
Tm2O3 + Au: no products of lower energy found
PuTe2 + 7 In2Te3 -> 2 In7Te10 + PuTe3   −3 ± 30 kcal/mol

* * *

3 PuTe2 + 2 U ⟶ 3 PuTe + U2Te3   -2.77 ± 0.4 eV
FeBr2 + PbBr2: no products of lower energy found
3 SiI4 + 4 Lu ⟶ 3 Si + 4 LuI3   -16.69 ± 0.4 eV
TlF + BiF3 ⟶ TlBiF4   -0.16 ± 0.04 eV
4 TlI3 + 4 Cr ⟶ 3 CrI2 + Tl4CrI6   -6.82 ± 0.4 eV
3 XeF4 + 4 La ⟶ 3 Xe + 4 LaF3   -63.33 ± 0.4 eV
SnBr4 + MgBr2: no products of lower energy found
Ho2S3 + In: no products of lower energy found
LaBr3 + MgBr2: no products of lower energy found
BeBr2 + BaBr2: no products of lower energy found